## Relaxed crystal structures (computed, ±0.03 eV per atom)

CuYSe2
Space group P3m1 (No. 156), 4 atoms in the conventional cell
Cell: a = 4.062 Å, c = 6.398 Å
Y ×1 at 0.0000 0.0000 0.4882; neighbours 6 Se at 2.79–2.91 Å
Cu ×1 at 0.6667 0.3333 0.8753; neighbours 4 Se at 2.42–2.46 Å
Se ×1 at 0.3333 0.6667 0.7574; neighbours 3 Cu at 2.46 Å, 3 Y at 2.91 Å
Se ×1 at 0.6667 0.3333 0.2531; neighbours 1 Cu at 2.42 Å, 3 Y at 2.79 Å
Volume 91.4 Å³ per formula unit, formation energy -5.91 eV per formula unit

---

Cu3YSe3
Space group R-3 (No. 148), 42 atoms in the conventional cell
Cell: a = 6.943 Å, c = 19.622 Å
Y ×6 at 0.3333 0.6667 0.8330; neighbours 6 Se at 2.84 Å
Cu ×18 at 0.6650 0.9818 0.7078; neighbours 4 Se at 2.43–2.51 Å
Se ×18 at 0.6654 0.0093 0.9143; neighbours 4 Cu at 2.43–2.51 Å, 2 Y at 2.84 Å
Volume 136.5 Å³ per formula unit, formation energy -6.78 eV per formula unit

---

CuYbSe2
Space group P-3m1 (No. 164), 4 atoms in the conventional cell
Cell: a = 3.907 Å, c = 6.258 Å
Yb ×1 at 0.0000 0.0000 0.0000; neighbours 6 Se at 2.80 Å
Cu ×1 at 0.0000 0.0000 0.5000; neighbours 6 Se at 2.69 Å
Se ×2 at 0.3333 0.6667 0.7347; neighbours 3 Cu at 2.69 Å, 3 Yb at 2.80 Å
Volume 82.7 Å³ per formula unit, formation energy -4.82 eV per formula unit